## Relaxed crystal structures (computed, from a machine-learned potential, ±0.05 eV per atom)

Tm3Sc
Space group P6_3/mmc (No. 194), 8 atoms in the conventional cell
Cell: a = 6.930 Å, c = 5.474 Å
Tm ×6; neighbours 4 Sc at 3.38–3.47 Å, 8 Tm at 3.40–3.50 Å
Sc ×2; neighbours 12 Tm at 3.38–3.47 Å
Volume 113.8 Å³ per formula unit, formation energy 0.08 eV per formula unit

Tb
Space group Fm-3m (No. 225), 4 atoms in the conventional cell
Cell: a = 4.988 Å
Tb ×4; neighbours 12 Tb at 3.53 Å
Volume 31.0 Å³ per formula unit, formation energy 0.02 eV per formula unit

BeCl2
Space group I-43m (No. 217), 144 atoms in the conventional cell
Cell: a = 19.356 Å
Be ×48; neighbours 4 Cl at 2.02 Å
Cl ×24; neighbours 2 Be at 2.02 Å
Cl ×48; neighbours 2 Be at 2.02 Å
Cl ×24; neighbours 2 Be at 2.02 Å
Volume 151.1 Å³ per formula unit, formation energy -5.07 eV per formula unit

HgCNI3
Space group P-1 (No. 2), 24 atoms in the conventional cell
Cell: a = 4.285 Å, b = 10.929 Å, c = 17.250 Å, α = 88.71 °, β = 89.43 °, γ = 89.53 °
Hg ×2; neighbours 4 I at 2.61–3.61 Å
Hg ×2; neighbours 4 I at 2.61–3.59 Å
C ×2; neighbours 1 N at 1.16 Å, 1 I at 2.00 Å
C ×2; neighbours 1 N at 1.16 Å, 1 I at 2.00 Å
I ×2; neighbours 2 Hg at 2.61–3.15 Å
I ×2; neighbours 2 Hg at 2.61–3.14 Å
I ×2; neighbours 1 C at 2.00 Å
I ×2; neighbours 1 C at 2.00 Å
I ×2; neighbours 2 Hg at 2.63–3.61 Å
I ×2; neighbours 2 Hg at 2.63–3.59 Å
N ×2; neighbours 1 C at 1.16 Å
N ×2; neighbours 1 C at 1.16 Å
Volume 201.9 Å³ per formula unit, formation energy 0.97 eV per formula unit

PbTaSe2
Space group P-6m2 (No. 187), 4 atoms in the conventional cell
Cell: a = 3.426 Å, c = 9.358 Å
Ta ×1; neighbours 6 Se at 2.58 Å
Pb ×1; neighbours 2 Se at 3.02 Å
Se ×2; neighbours 3 Ta at 2.58 Å, 1 Pb at 3.02 Å
Volume 95.1 Å³ per formula unit, formation energy -3.08 eV per formula unit

HoMnGe
Space group Pnma (No. 62), 12 atoms in the conventional cell
Cell: a = 7.021 Å, b = 4.077 Å, c = 8.128 Å
Ho ×4; neighbours 5 Ge at 2.94–2.97 Å, 6 Mn at 3.17–3.35 Å, 6 Ho at 3.55–4.08 Å
Mn ×4; neighbours 4 Ge at 2.61–2.74 Å, 2 Mn at 2.94 Å, 6 Ho at 3.17–3.35 Å
Ge ×4; neighbours 4 Mn at 2.61–2.74 Å, 5 Ho at 2.94–2.97 Å
Volume 58.2 Å³ per formula unit, formation energy -2.05 eV per formula unit


## Mixtures of solids and their lowest-energy products at 0 K

Tm2Se3 + Np = NpSe + 2 TmSe   −16 ± 5 kcal/mol
SbI3 + Sm = Sb + SmI3   −110 ± 2 kcal/mol
6 Rb2O + 12 Cs = 3 Rb + 4 Cs3O + Rb9O2   −23 ± 14 kcal/mol
GdBr3 + Pr = Gd + PrBr3   −9 ± 2 kcal/mol
AcN + YN: no products of lower energy found
Tm2S3 + Cd: no products of lower energy found


Tm2Se3 + IrSe2: no products of lower energy found
PdSe + Sm2Se3: no products of lower energy found
BeCl2 + 2 K -> Be + 2 KCl   -3.87 ± 0.1 eV
Er2Se3 + MgSe -> MgEr2Se4   -0.05 ± 0.2 eV
3 PdF4 + 4 Er -> 3 Pd + 4 ErF3   -53.76 ± 0.4 eV
Er2S3 + Tb2S3: no products of lower energy found


## Numbers of Se neighbours of Tm, 68 sites with Se alone

neighbours  share
6           87%
7           7%
8           4%
other       1%